Crystal structures (computed, ±0.03 eV per atom)

### LiV3O4F2
Space group P1 (No. 1), 10 atoms in the conventional cell
Cell: a = 5.033 Å, b = 5.057 Å, c = 5.411 Å, α = 116.65 °, β = 91.45 °, γ = 118.90 °
Li ×1 at 0.1122 0.2379 0.4055; neighbours 2 F at 1.98 Å, 3 O at 2.00–2.33 Å
V ×1 at 0.8636 0.7365 0.5731; neighbours 4 O at 1.87–1.98 Å, 2 F at 2.20 Å
V ×1 at 0.3564 0.6799 0.0101; neighbours 4 O at 1.88–2.02 Å, 2 F at 2.09–2.10 Å, 1 V at 2.82 Å
V ×1 at 0.6591 0.3174 0.9409; neighbours 4 O at 1.88–1.97 Å, 2 F at 2.12–2.22 Å, 1 V at 2.82 Å
O ×1 at 0.5865 0.8527 0.7910; neighbours 3 V at 1.88–1.98 Å
O ×1 at 0.7124 0.7579 0.2496; neighbours 3 V at 1.95–1.97 Å, 1 Li at 2.00 Å
O ×1 at 0.9416 0.5250 0.7667; neighbours 3 V at 1.88–2.02 Å, 1 Li at 2.33 Å
O ×1 at 0.2428 0.1876 0.7489; neighbours 3 V at 1.87–1.99 Å, 1 Li at 2.12 Å
F ×1 at 0.0727 0.5149 0.2543; neighbours 1 Li at 1.99 Å, 3 V at 2.10–2.20 Å
F ×1 at 0.4527 0.1901 0.2599; neighbours 1 Li at 1.98 Å, 3 V at 2.09–2.22 Å
Volume 102.5 Å³ per formula unit, formation energy -26.69 eV per formula unit

### Li3VO3F2
Space group Cc (No. 9), 36 atoms in the conventional cell
Cell: a = 8.889 Å, b = 5.619 Å, c = 7.883 Å, β = 97.72 °
Li ×4 at 0.9044 0.6641 0.5661; neighbours 2 F at 1.92–2.08 Å, 3 O at 1.97–2.10 Å
Li ×4 at 0.1128 0.6849 0.9298; neighbours 2 F at 1.90–1.94 Å, 3 O at 1.94–2.25 Å
Li ×4 at 0.2964 0.6718 0.3678; neighbours 2 F at 1.92–1.98 Å, 3 O at 1.95–2.10 Å
V ×4 at 0.9979 0.8258 0.2462; neighbours 3 O at 1.68–1.70 Å, 2 F at 1.99–2.02 Å
O ×4 at 0.9942 0.8728 0.7535; neighbours 1 V at 1.70 Å, 3 Li at 1.94–2.10 Å
O ×4 at 0.9102 0.6866 0.0720; neighbours 1 V at 1.68 Å, 3 Li at 1.95–2.25 Å
O ×4 at 0.0798 0.6604 0.4119; neighbours 1 V at 1.69 Å, 3 Li at 1.96–2.10 Å
F ×4 at 0.6941 0.6900 0.6523; neighbours 3 Li at 1.94–2.08 Å, 1 V at 1.99 Å
F ×4 at 0.3119 0.6684 0.8672; neighbours 3 Li at 1.90 Å, 1 V at 2.02 Å
Volume 97.5 Å³ per formula unit, formation energy -24.15 eV per formula unit

### Li3V2O4F4
Space group P1 (No. 1), 13 atoms in the conventional cell
Cell: a = 3.498 Å, b = 6.277 Å, c = 7.300 Å, α = 65.64 °, β = 83.83 °, γ = 78.27 °
Li ×1 at 0.5425 0.3222 0.3581; neighbours 2 F at 1.83 Å, 2 O at 2.07–2.12 Å
Li ×1 at 0.9718 0.6923 0.6094; neighbours 2 F at 1.84 Å, 2 O at 2.07–2.12 Å
Li ×1 at 0.4154 0.5032 0.9644; neighbours 4 F at 1.90–1.96 Å
V ×1 at 0.0129 0.1193 0.7775; neighbours 4 O at 1.64–2.27 Å, 2 F at 1.95–1.97 Å
V ×1 at 0.5017 0.8905 0.1918; neighbours 4 O at 1.64–2.27 Å, 2 F at 1.94 Å
O ×1 at 0.5099 0.0812 0.8513; neighbours 3 V at 1.82–2.27 Å
O ×1 at 0.4954 0.7547 0.4375; neighbours 1 V at 1.64 Å, 2 Li at 2.07–2.12 Å
O ×1 at 0.0190 0.2556 0.5321; neighbours 1 V at 1.64 Å, 2 Li at 2.07–2.12 Å
O ×1 at 0.0037 0.9309 0.1184; neighbours 3 V at 1.82–2.27 Å
F ×1 at 0.6095 0.5998 0.1468; neighbours 2 Li at 1.83–1.91 Å, 1 V at 1.94 Å
F ×1 at 0.3938 0.2089 0.1856; neighbours 2 Li at 1.84–1.90 Å, 1 V at 1.94 Å
F ×1 at 0.1375 0.8005 0.7817; neighbours 2 Li at 1.84–1.92 Å, 1 V at 1.95 Å
F ×1 at 0.8870 0.4156 0.8213; neighbours 2 Li at 1.84–1.96 Å, 1 V at 1.97 Å
Volume 142.9 Å³ per formula unit, formation energy -35.92 eV per formula unit

### Li2VOF4
Space group P2_1/m (No. 11), 16 atoms in the conventional cell
Cell: a = 3.701 Å, b = 9.923 Å, c = 5.251 Å, β = 110.28 °
Li ×4 at 0.6181 0.9418 0.2558; neighbours 4 F at 1.87–2.00 Å
V ×2 at 0.2398 0.7500 0.6265; neighbours 2 O at 1.62–2.10 Å, 4 F at 1.88–1.96 Å
O ×2 at 0.7852 0.7500 0.5866; neighbours 2 V at 1.62–2.10 Å
F ×4 at 0.8178 0.4004 0.6260; neighbours 1 V at 1.96 Å, 2 Li at 1.96–2.00 Å
F ×4 at 0.5574 0.3821 0.1046; neighbours 2 Li at 1.87–1.90 Å, 1 V at 1.88 Å
Volume 90.5 Å³ per formula unit, formation energy -24.20 eV per formula unit

### LiV2OF5
Space group P1 (No. 1), 27 atoms in the conventional cell
Cell: a = 4.471 Å, b = 8.496 Å, c = 8.522 Å, α = 60.13 °, β = 89.62 °, γ = 89.51 °
Li ×1 at 0.5018 0.3331 0.3343; neighbours 4 F at 1.99 Å, 2 O at 2.10–2.12 Å
Li ×1 at 0.9959 0.9983 0.0007; neighbours 6 F at 1.92–1.99 Å
Li ×1 at 0.4916 0.6687 0.6648; neighbours 5 F at 1.98–2.01 Å, 1 O at 2.05 Å
V ×1 at 0.0151 0.6414 0.0068; neighbours 1 O at 1.80 Å, 5 F at 1.99–2.04 Å
V ×1 at 0.4858 0.3289 0.0040; neighbours 1 O at 1.81 Å, 5 F at 1.99–2.02 Å
V ×1 at 0.0152 0.9866 0.3512; neighbours 1 O at 1.81 Å, 5 F at 1.96–2.06 Å
V ×1 at 0.4849 0.6864 0.3264; neighbours 1 O at 1.80 Å, 5 F at 1.96–2.05 Å
V ×1 at 0.5179 0.0114 0.6764; neighbours 1 O at 1.80 Å, 5 F at 1.98–2.04 Å
V ×1 at 0.9836 0.3363 0.6511; neighbours 1 O at 1.81 Å, 5 F at 1.97–2.06 Å
O ×1 at 0.2544 0.4445 0.0904; neighbours 2 V at 1.80 Å, 1 Li at 2.12 Å
O ×1 at 0.7375 0.2159 0.5795; neighbours 2 V at 1.80 Å, 1 Li at 2.10 Å
O ×1 at 0.2627 0.7932 0.4248; neighbours 2 V at 1.80 Å, 1 Li at 2.05 Å
F ×1 at 0.2417 0.7740 0.1074; neighbours 2 V at 1.96–2.01 Å, 1 Li at 1.98 Å
F ×1 at 0.7329 0.5638 0.2139; neighbours 2 V at 1.99–2.05 Å, 1 Li at 2.00 Å
F ×1 at 0.2513 0.4536 0.4390; neighbours 2 V at 1.97–2.01 Å, 1 Li at 1.99 Å
F ×1 at 0.7377 0.2108 0.2263; neighbours 1 Li at 1.99 Å, 2 V at 1.99–2.06 Å
F ×1 at 0.2295 0.1094 0.1169; neighbours 2 V at 1.98 Å, 1 Li at 1.98 Å
F ×1 at 0.7638 0.8946 0.2195; neighbours 1 Li at 1.92 Å, 2 V at 1.98–2.01 Å
F ×1 at 0.2589 0.1067 0.4601; neighbours 2 V at 1.98–2.02 Å, 1 Li at 2.00 Å
F ×1 at 0.2366 0.1123 0.7847; neighbours 1 Li at 1.92 Å, 2 V at 1.98–2.00 Å
F ×1 at 0.7478 0.8922 0.5613; neighbours 2 V at 1.96–2.00 Å, 1 Li at 2.01 Å
F ×1 at 0.7429 0.5662 0.5405; neighbours 2 V at 1.96–2.00 Å, 1 Li at 2.01 Å
F ×1 at 0.7683 0.8756 0.8947; neighbours 1 Li at 1.98 Å, 2 V at 1.98–2.04 Å
F ×1 at 0.2656 0.7818 0.7835; neighbours 1 Li at 1.98 Å, 2 V at 2.01–2.04 Å
F ×1 at 0.7456 0.5476 0.8845; neighbours 1 Li at 1.99 Å, 2 V at 1.99 Å
F ×1 at 0.2640 0.4366 0.7709; neighbours 2 V at 1.99–2.06 Å, 1 Li at 2.00 Å
F ×1 at 0.7671 0.2304 0.8863; neighbours 1 Li at 1.99 Å, 2 V at 1.99–2.02 Å
Volume 93.6 Å³ per formula unit, formation energy -27.38 eV per formula unit

### LiV2O3F3
Space group P1 (No. 1), 27 atoms in the conventional cell
Cell: a = 4.988 Å, b = 5.013 Å, c = 13.254 Å, α = 89.60 °, β = 88.54 °, γ = 61.55 °
Li ×1 at 0.9519 0.0227 0.2761; neighbours 1 O at 1.91 Å, 3 F at 1.92–2.10 Å
Li ×1 at 0.3405 0.3146 0.1251; neighbours 2 F at 1.91–2.18 Å, 3 O at 1.94–2.20 Å
Li ×1 at 0.0464 0.9747 0.7882; neighbours 3 F at 1.92–2.16 Å, 2 O at 1.93–2.09 Å
V ×1 at 0.0404 0.9805 0.4978; neighbours 3 O at 1.66–1.98 Å, 3 F at 1.90–1.98 Å
V ×1 at 0.9741 0.9875 0.0027; neighbours 3 O at 1.81–2.02 Å, 3 F at 1.92–2.03 Å
V ×1 at 0.7016 0.6596 0.6636; neighbours 3 O at 1.65–2.01 Å, 3 F at 1.94–1.97 Å
V ×1 at 0.6172 0.6713 0.1549; neighbours 3 O at 1.66–1.94 Å, 3 F at 1.98–2.21 Å
V ×1 at 0.4056 0.3131 0.8255; neighbours 3 O at 1.66–1.72 Å, 3 F at 2.04–2.15 Å
V ×1 at 0.3237 0.3573 0.3414; neighbours 3 O at 1.70–1.91 Å, 3 F at 1.97–2.11 Å
O ×1 at 0.9241 0.7351 0.5882; neighbours 2 V at 1.65–1.98 Å
O ×1 at 0.7124 0.9475 0.0905; neighbours 2 V at 1.81–1.86 Å, 1 Li at 1.94 Å
O ×1 at 0.6405 0.2811 0.9173; neighbours 2 V at 1.66–1.99 Å
O ×1 at 0.5862 0.3873 0.2487; neighbours 2 V at 1.83–1.94 Å, 2 Li at 1.91–2.20 Å
O ×1 at 0.3998 0.5970 0.7499; neighbours 2 V at 1.72–2.01 Å, 1 Li at 1.93 Å
O ×1 at 0.3376 0.6985 0.0829; neighbours 2 V at 1.66–2.02 Å, 1 Li at 1.99 Å
O ×1 at 0.6282 0.9965 0.7568; neighbours 2 V at 1.69–1.98 Å, 1 Li at 2.09 Å
O ×1 at 0.2682 0.6917 0.4236; neighbours 2 V at 1.66–1.91 Å
O ×1 at 0.1001 0.2688 0.4184; neighbours 2 V at 1.70–1.91 Å
F ×1 at 0.9684 0.3290 0.0856; neighbours 1 Li at 1.91 Å, 2 V at 1.98–2.03 Å
F ×1 at 0.7348 0.3217 0.5807; neighbours 2 V at 1.96–1.98 Å
F ×1 at 0.3391 0.0161 0.2449; neighbours 2 Li at 1.95–2.18 Å, 2 V at 2.00–2.11 Å
F ×1 at 0.3323 0.9488 0.5933; neighbours 2 V at 1.90–1.97 Å
F ×1 at 0.6962 0.0609 0.4089; neighbours 2 V at 1.97 Å, 1 Li at 2.10 Å
F ×1 at 0.0452 0.6763 0.9062; neighbours 2 V at 1.92–2.12 Å, 1 Li at 2.16 Å
F ×1 at 0.2358 0.0780 0.9073; neighbours 2 V at 1.99–2.04 Å, 1 Li at 2.05 Å
F ×1 at 0.9871 0.6299 0.2529; neighbours 1 Li at 1.92 Å, 2 V at 1.99–2.21 Å
F ×1 at 0.0121 0.3592 0.7484; neighbours 1 Li at 1.92 Å, 2 V at 1.94–2.15 Å
Volume 97.1 Å³ per formula unit, formation energy -24.53 eV per formula unit

### Li2VO2F
Space group P1 (No. 1), 30 atoms in the conventional cell
Cell: a = 2.924 Å, b = 7.207 Å, c = 12.674 Å, α = 91.00 °, β = 96.49 °, γ = 90.12 °
Li ×1 at 0.4689 0.1135 0.9365; neighbours 2 O at 1.83–2.27 Å, 2 F at 1.96 Å
Li ×1 at 0.0686 0.1506 0.1384; neighbours 3 F at 1.94–2.02 Å, 3 O at 2.09–2.21 Å
Li ×1 at 0.2669 0.1590 0.5358; neighbours 3 F at 1.97–2.06 Å, 3 O at 2.16–2.20 Å
Li ×1 at 0.3395 0.8733 0.6750; neighbours 4 O at 1.87–2.38 Å, 2 F at 2.04–2.05 Å
Li ×1 at 0.1334 0.8387 0.2689; neighbours 3 F at 1.98–2.04 Å, 3 O at 2.12–2.15 Å
Li ×1 at 0.6664 0.1549 0.3359; neighbours 3 F at 2.00 Å, 3 O at 2.10–2.19 Å
Li ×1 at 0.8771 0.1339 0.7452; neighbours 4 O at 1.87–2.47 Å, 2 F at 2.11 Å
Li ×1 at 0.9266 0.8735 0.8497; neighbours 3 O at 1.86–2.11 Å, 1 F at 2.20 Å
Li ×1 at 0.5349 0.8370 0.0706; neighbours 3 F at 1.99–2.02 Å, 3 O at 2.15–2.23 Å
Li ×1 at 0.7326 0.8450 0.4675; neighbours 3 F at 1.94–2.05 Å, 3 O at 2.15–2.17 Å
V ×1 at 0.0039 0.4966 0.0053; neighbours 5 O at 1.97–2.01 Å, 1 F at 2.09 Å, 2 V at 2.87 Å
V ×1 at 0.1968 0.4985 0.3984; neighbours 6 O at 2.00–2.02 Å
V ×1 at 0.4091 0.5223 0.7906; neighbours 4 O at 1.90–1.98 Å, 2 F at 2.10 Å, 1 V at 2.83 Å
V ×1 at 0.5999 0.4958 0.2010; neighbours 6 O at 1.99–2.03 Å, 2 V at 2.87 Å
V ×1 at 0.7918 0.5069 0.5954; neighbours 6 O at 1.99–2.03 Å, 1 V at 2.83 Å
O ×1 at 0.4692 0.6319 0.9357; neighbours 3 V at 1.97 Å, 1 Li at 2.23 Å
O ×1 at 0.2634 0.6575 0.5298; neighbours 3 V at 2.00–2.01 Å, 3 Li at 2.15–2.38 Å
O ×1 at 0.0692 0.6521 0.1368; neighbours 3 V at 1.98–2.02 Å, 3 Li at 2.12–2.16 Å
O ×1 at 0.1302 0.3411 0.2651; neighbours 3 V at 2.01 Å, 3 Li at 2.09–2.19 Å
O ×1 at 0.3209 0.3624 0.6643; neighbours 3 V at 1.95–2.01 Å, 3 Li at 2.16–2.47 Å
O ×1 at 0.4042 0.0083 0.8032; neighbours 6 Li at 1.83–1.88 Å
O ×1 at 0.6640 0.6527 0.3330; neighbours 3 V at 1.99–2.02 Å, 3 Li at 2.15–2.17 Å
O ×1 at 0.8631 0.6636 0.7313; neighbours 3 V at 1.90–2.03 Å, 3 Li at 2.11–2.23 Å
O ×1 at 0.7298 0.3454 0.4638; neighbours 3 V at 2.01 Å, 3 Li at 2.10–2.20 Å
O ×1 at 0.5332 0.3386 0.0652; neighbours 3 V at 2.01–2.03 Å, 3 Li at 2.20–2.27 Å
F ×1 at 0.0061 0.9924 0.0120; neighbours 6 Li at 1.94–2.20 Å
F ×1 at 0.1976 0.9994 0.3982; neighbours 6 Li at 1.98–2.06 Å
F ×1 at 0.9405 0.3521 0.8595; neighbours 3 V at 2.09 Å, 1 Li at 2.11 Å
F ×1 at 0.7955 0.0064 0.5922; neighbours 6 Li at 1.94–2.12 Å
F ×1 at 0.6010 0.9966 0.2037; neighbours 6 Li at 2.00–2.04 Å
Volume 53.1 Å³ per formula unit, formation energy -15.95 eV per formula unit

### Li2VO2F
Space group P2_1/m (No. 11), 12 atoms in the conventional cell
Cell: a = 5.051 Å, b = 2.880 Å, c = 7.137 Å, β = 90.28 °
Li ×2 at 0.5867 0.7500 0.1616; neighbours 4 O at 2.05–2.09 Å, 2 F at 2.10 Å
Li ×2 at 0.2384 0.7500 0.5125; neighbours 3 O at 2.05–2.08 Å, 3 F at 2.05–2.11 Å
V ×2 at 0.0753 0.2500 0.1695; neighbours 5 O at 1.95–2.04 Å, 1 F at 2.08 Å
O ×2 at 0.2388 0.7500 0.0113; neighbours 3 V at 2.01–2.04 Å, 3 Li at 2.05–2.09 Å
O ×2 at 0.0730 0.2500 0.6788; neighbours 2 V at 1.95 Å, 4 Li at 2.05–2.08 Å
F ×2 at 0.4144 0.2500 0.3362; neighbours 5 Li at 2.05–2.11 Å, 1 V at 2.08 Å
Volume 51.9 Å³ per formula unit, formation energy -16.14 eV per formula unit